## Relaxed crystal structures (computed, ±3 kJ/mol per atom)

CdSe
Space group P6_3mc (No. 186), 4 atoms in the conventional cell
Cell: a = 4.290 Å, c = 6.998 Å
Cd ×2; neighbours 4 Se at 2.62 Å
Se ×2; neighbours 4 Cd at 2.62 Å
Volume 55.8 Å³ per formula unit, formation energy -145 kJ/mol

Li4Co3Cu2Mn3O16
Space group Cm (No. 8), 56 atoms in the conventional cell
Cell: a = 9.722 Å, b = 5.625 Å, c = 9.324 Å, β = 90.54 °
Li ×2; neighbours 4 O at 1.88–1.94 Å
Li ×2; neighbours 4 O at 1.73–1.86 Å
Li ×2; neighbours 4 O at 1.73–1.89 Å
Li ×2; neighbours 4 O at 1.89–1.96 Å
Mn ×2; neighbours 6 O at 1.87–1.91 Å
Mn ×4; neighbours 6 O at 1.88–1.91 Å, 1 Mn at 2.78 Å
Co ×4; neighbours 6 O at 1.86–1.90 Å
Co ×2; neighbours 6 O at 1.88–1.92 Å
Cu ×2; neighbours 6 O at 1.99–2.10 Å
Cu ×2; neighbours 6 O at 2.00–2.04 Å
O ×4; neighbours 1 Li at 1.84 Å, 1 Mn at 1.89 Å, 1 Co at 1.92 Å, 1 Cu at 1.99 Å
O ×2; neighbours 2 Co at 1.86 Å, 1 Li at 1.91 Å, 1 Cu at 2.10 Å
O ×2; neighbours 1 Mn at 1.87 Å, 2 Co at 1.88 Å, 1 Li at 1.94 Å
O ×2; neighbours 1 Li at 1.73 Å, 1 Mn at 1.87 Å, 2 Co at 1.88 Å
O ×2; neighbours 1 Li at 1.73 Å, 2 Mn at 1.88 Å, 1 Co at 1.88 Å
O ×4; neighbours 1 Li at 1.89 Å, 1 Mn at 1.90 Å, 1 Co at 1.90 Å, 1 Cu at 2.03 Å
O ×2; neighbours 1 Li at 1.85 Å, 2 Co at 1.88 Å, 1 Cu at 2.01 Å
O ×2; neighbours 1 Li at 1.89 Å, 2 Mn at 1.90 Å, 1 Cu at 2.05 Å
O ×4; neighbours 1 Li at 1.89 Å, 1 Co at 1.89 Å, 1 Mn at 1.90 Å, 1 Cu at 2.04 Å
O ×2; neighbours 2 Mn at 1.89 Å, 1 Co at 1.89 Å, 1 Li at 1.96 Å
O ×4; neighbours 1 Li at 1.86 Å, 1 Co at 1.90 Å, 1 Mn at 1.91 Å, 1 Cu at 2.00 Å
O ×2; neighbours 1 Li at 1.88 Å, 2 Mn at 1.91 Å, 1 Cu at 2.03 Å
Volume 254.9 Å³ per formula unit, formation energy -4209 kJ/mol

AgCa2Co2V3O12
Space group I4_1/acd (No. 142), 160 atoms in the conventional cell
Cell: a = 12.409 Å, c = 12.421 Å
Ca ×16; neighbours 8 O at 2.41–2.53 Å
V ×16; neighbours 4 O at 1.71–1.73 Å
V ×8; neighbours 4 O at 1.72 Å
Co ×16; neighbours 6 O at 2.07–2.09 Å
Ag ×8; neighbours 8 O at 2.52–2.58 Å
O ×32; neighbours 1 V at 1.73 Å, 1 Co at 2.07 Å, 2 Ca at 2.42–2.53 Å
O ×32; neighbours 1 V at 1.72 Å, 1 Co at 2.09 Å, 1 Ca at 2.48 Å, 1 Ag at 2.52 Å
O ×32; neighbours 1 V at 1.71 Å, 1 Co at 2.08 Å, 1 Ca at 2.41 Å, 1 Ag at 2.58 Å
Volume 239.1 Å³ per formula unit, formation energy -4516 kJ/mol

BaCuSbO5
Space group Pmm2 (No. 25), 8 atoms in the conventional cell
Cell: a = 3.537 Å, b = 3.838 Å, c = 8.768 Å
Ba ×1; neighbours 10 O at 2.64–3.32 Å
Cu ×1; neighbours 4 O at 1.82–1.94 Å
Sb ×1; neighbours 5 O at 1.89–1.95 Å
O ×1; neighbours 2 Sb at 1.95 Å
O ×1; neighbours 2 Sb at 1.92 Å, 2 Ba at 3.32 Å
O ×1; neighbours 2 Cu at 1.82 Å, 2 Ba at 2.64 Å
O ×1; neighbours 2 Cu at 1.94 Å, 2 Ba at 2.67 Å
O ×1; neighbours 1 Sb at 1.89 Å, 4 Ba at 2.78 Å
Volume 119.0 Å³ per formula unit, formation energy -1103 kJ/mol